LiZnPO4 polymorphs (computed, ±1.1 kcal/mol)

a) Pna2_1, 81.8 Å³ per formula unit, energy above the lowest 0.5 kcal/mol; a = 9.977 Å, b = 4.944 Å, c = 6.630 Å
   Li: 4 O at 1.94–1.98 Å
   Zn: 4 O at 1.95–1.97 Å
   P: 4 O at 1.53 Å
   O: 1 P at 1.53 Å, 1 Zn at 1.95–1.97 Å, 1 Li at 1.94–1.98 Å
b) R3, 80.8 Å³ per formula unit, energy above the lowest 0.0 kcal/mol; a = 13.605 Å, c = 9.071 Å
   Li: 4 O at 1.90–1.98 Å
   Zn: 4 O at 1.93–1.97 Å
   P: 4 O at 1.53 Å
   O: 1 P at 1.53 Å, 1 Li at 1.90–1.98 Å, 1 Zn at 1.93–1.97 Å
c) Cc, 83.0 Å³ per formula unit, energy above the lowest 0.5 kcal/mol; a = 17.194 Å, b = 9.709 Å, c = 16.094 Å, β = 98.9 °
   Li: 4 O at 1.90–2.02 Å
   Zn: 4 O at 1.92–1.98 Å
   P: 4 O at 1.53 Å
   O: 1 P at 1.53 Å, 1 Li at 1.90–2.02 Å, 1 Zn at 1.92–1.98 Å


LiZnSb polymorphs (±0.5 kcal/mol)

A) F-43m, 62.8 Å³ per formula unit, relative energy 0.2 kcal/mol; a = 6.310 Å
   Li (0.000, 0.000, 0.000): 4 Sb at 2.73 Å
   Zn (0.500, 0.000, 0.000): 4 Sb at 2.73 Å
   Sb (0.750, 0.750, 0.750): 4 Zn at 2.73 Å, 4 Li at 2.73 Å
B) P6_3mc, 59.8 Å³ per formula unit, relative energy 0.0 kcal/mol; a = 4.409 Å, c = 7.111 Å
   Li (0.000, 0.000, 0.182): 3 Zn at 2.83 Å, 6 Sb at 2.95–3.28 Å
   Zn (0.667, 0.333, 0.507): 4 Sb at 2.68–2.73 Å, 3 Li at 2.83 Å
   Sb (0.333, 0.667, 0.391): 4 Zn at 2.68–2.73 Å, 6 Li at 2.95–3.28 Å


LiZnSb4O8 polymorphs (±9 kJ/mol)

A) P1, 196.0 Å³ per formula unit, energy above the lowest 0.0 kJ/mol; a = 3.439 Å, b = 6.433 Å, c = 9.266 Å, α = 74.6 °, β = 83.6 °, γ = 84.9 °
   Li: 4 O at 1.90–2.34 Å
   Zn: 4 O at 1.96–2.09 Å
   Sb: 4 to 5 O at 1.95–2.44 Å
   O: 1 to 3 Sb at 1.95–2.44 Å, 0 to 2 Li at 1.90–2.34 Å, 0 to 2 Zn at 1.96–2.09 Å

B) P1, 206.7 Å³ per formula unit, energy above the lowest 106.3 kJ/mol; a = 3.605 Å, b = 7.539 Å, c = 8.526 Å, α = 65.6 °, β = 78.5 °, γ = 84.6 °
   Li: 3 O at 1.89–1.97 Å
   Zn: 5 O at 1.96–2.16 Å
   Sb: 3 to 5 O at 1.95–2.35 Å
   O: 2 Sb at 1.95–2.35 Å, 0 to 1 Li at 1.89–1.97 Å, 0 to 2 Zn at 1.96–2.16 Å

C) P1, 213.7 Å³ per formula unit, energy above the lowest 119.1 kJ/mol; a = 3.710 Å, b = 7.514 Å, c = 8.448 Å, α = 66.2 °, β = 83.0 °, γ = 88.7 °
   Li: 3 O at 1.79–2.03 Å
   Zn: 4 O at 1.96–2.08 Å
   Sb: 3 to 5 O at 1.91–2.16 Å
   O: 1 to 2 Sb at 1.91–2.16 Å, 0 to 1 Li at 1.79–2.03 Å, 0 to 1 Zn at 1.96–2.08 Å

D) P1, 193.0 Å³ per formula unit, energy above the lowest 42.7 kJ/mol; a = 3.366 Å, b = 6.999 Å, c = 8.935 Å, α = 111.2 °, β = 99.6 °, γ = 90.3 °
   Li: 3 O at 1.90–2.23 Å
   Zn: 5 O at 1.96–2.21 Å
   Sb: 3 to 6 O at 1.97–2.38 Å
   O: 1 to 3 Sb at 1.97–2.38 Å, 0 to 1 Li at 1.90–2.23 Å, 0 to 2 Zn at 1.96–2.21 Å